Crystal structures (computed, from a machine-learned potential, ±0.7 kcal/mol per atom)

### Nb8P15O56
Space group P1 (No. 1), 79 atoms in the conventional cell
Cell: a = 11.367 Å, b = 11.383 Å, c = 11.469 Å, α = 90.39 °, β = 119.38 °, γ = 119.83 °
Nb: neighbours 6 O at 1.69–2.20 Å
P: neighbours 4 O at 1.44–1.65 Å
O: neighbours 0 to 2 P at 1.44–1.65 Å, 0 to 1 Nb at 1.69–2.20 Å
Volume 1058.2 Å³ per formula unit, formation energy -4675 kcal/mol

### NbP4O12
Space group C2/c (No. 15), 68 atoms in the conventional cell
Cell: a = 11.741 Å, b = 8.265 Å, c = 10.103 Å, β = 117.39 °
Nb ×4 at 0.2500 0.2500 0.5000; neighbours 6 O at 1.97–2.08 Å
P ×8 at 0.6766 1.0000 0.1990; neighbours 4 O at 1.49–1.57 Å
P ×8 at 0.0198 0.2619 0.9742; neighbours 4 O at 1.44–1.62 Å
O ×8 at 0.7840 0.5578 0.6466; neighbours 1 P at 1.49 Å, 1 Nb at 2.08 Å
O ×8 at 0.9331 0.7516 0.5504; neighbours 1 P at 1.54 Å, 1 Nb at 1.97 Å
O ×8 at 0.9544 0.4073 0.8553; neighbours 2 P at 1.57–1.62 Å
O ×8 at 0.1466 0.3513 0.0907; neighbours 2 P at 1.57–1.59 Å
O ×8 at 0.7703 0.1058 0.1778; neighbours 1 P at 1.50 Å, 1 Nb at 2.08 Å
O ×8 at 0.0498 0.1218 0.9116; neighbours 1 P at 1.44 Å
Volume 217.6 Å³ per formula unit, formation energy -940 kcal/mol